Crystal structure (calculated, ±3 kJ/mol per atom)

### Na2NS3
Space group C2/m (No. 12), 24 atoms in the conventional cell
Cell: a = 9.041 Å, b = 6.939 Å, c = 8.946 Å, β = 107.27 °
Na ×2 at 0.5000 0.5000 0.5000; neighbours 2 N at 2.73 Å, 6 S at 2.82–3.32 Å
Na ×2 at 0.5000 0.0000 0.0000; neighbours 6 S at 2.90 Å
Na ×4 at 0.2059 0.0000 0.2109; neighbours 1 N at 2.80 Å, 6 S at 2.82–3.20 Å
S ×4 at 0.1648 0.0000 0.8853; neighbours 2 S at 2.08 Å, 4 Na at 2.82–3.32 Å
S ×8 at 0.5464 0.2628 0.7656; neighbours 1 S at 2.08 Å, 4 Na at 2.82–2.90 Å
N ×4 at 0.3112 0.0000 0.5379; neighbours 2 Na at 2.73–2.80 Å
Volume 134.0 Å³ per formula unit, formation energy 76 kJ/mol